Crystal structure (calculated, ±0.05 eV per atom)

### V5Bi3
Space group I4/mcm (No. 140), 32 atoms in the conventional cell
Cell: a = 10.400 Å, c = 5.565 Å
V ×16 at 0.2411 0.5813 0.0000
V ×4 at 0.0000 0.5000 0.2500
Bi ×8 at 0.8319 0.3319 0.5000
Bi ×4 at 0.5000 0.5000 0.7500
Volume 150.5 Å³ per formula unit, formation energy 2.72 eV per formula unit

* * *

Li2BiV3O8 polymorphs (±9 kJ/mol)

1) P1, 160.3 Å³ per formula unit, relative energy 0.0 kJ/mol
   Li: 3 to 4 O at 1.89–2.33 Å
   V: 6 O at 1.76–2.14 Å, 0 to 2 V at 2.79–2.86 Å
   Bi: 6 O at 2.16–2.54 Å
   O: 2 to 3 V at 1.76–2.14 Å, 0 to 1 Li at 1.89–2.33 Å, 0 to 1 Bi at 2.16–2.54 Å

2) C2, 158.7 Å³ per formula unit, relative energy 6.8 kJ/mol
   Li: 4 O at 1.92–2.23 Å
   V: 6 O at 1.82–2.11 Å, 0 to 2 V at 2.82–2.88 Å
   Bi: 6 O at 2.20–2.45 Å
   O: 2 to 3 V at 1.82–2.11 Å, 1 Li at 1.92–2.23 Å, 0 to 1 Bi at 2.20–2.45 Å

* * *

Crystal structures (±6 kJ/mol per atom)

Li2BiV3O8
Space group C2 (No. 5), 112 atoms in the conventional cell
Cell: a = 12.180 Å, b = 12.235 Å, c = 8.521 Å, β = 90.33 °
Li ×4 at 0.8753 0.8766 0.6248
Li ×4 at 0.3730 0.1262 0.8865
Li ×4 at 0.3783 0.8666 0.6250
Li ×4 at 0.3782 0.6297 0.8733
V ×2 at 0.5000 0.3960 0.0000
V ×4 at 0.1360 0.0105 0.7742
V ×4 at 0.2641 0.1145 0.5230
V ×4 at 0.2378 0.8852 0.0188
V ×4 at 0.3670 0.9947 0.2735
V ×2 at 0.5000 0.0994 0.5000
V ×4 at 0.3618 0.7506 0.2516
Bi ×4 at 0.3773 0.2565 0.2520
Bi ×2 at 0.5000 0.8822 0.0000
Bi ×2 at 0.5000 0.6141 0.5000
O ×4 at 0.4849 0.4003 0.2377
O ×4 at 0.3836 0.2817 0.9850
O ×4 at 0.2495 0.1214 0.7430
O ×4 at 0.1421 0.0011 0.5408
O ×4 at 0.1257 0.9987 0.0032
O ×4 at 0.2502 0.1062 0.3035
O ×4 at 0.3860 0.2154 0.5196
O ×4 at 0.2539 0.8853 0.8020
O ×4 at 0.3746 0.9987 0.5032
O ×4 at 0.3587 0.9979 0.0381
O ×4 at 0.4805 0.0907 0.2597
O ×4 at 0.2553 0.8816 0.2426
O ×4 at 0.3452 0.7602 0.0337
O ×4 at 0.4686 0.8650 0.2684
O ×4 at 0.3442 0.7381 0.4697
O ×4 at 0.4708 0.6387 0.2343
Volume 158.7 Å³ per formula unit, formation energy -2963 kJ/mol

DyTh2
Space group P-3m1 (No. 164), 3 atoms in the conventional cell
Cell: a = 3.551 Å, c = 8.687 Å
Dy ×1 at 0.0000 0.0000 0.0000
Th ×2 at 0.3333 0.6667 0.6677
Volume 94.9 Å³ per formula unit, formation energy 2 kJ/mol

Ag2PbP2O7
Space group P-1 (No. 2), 24 atoms in the conventional cell
Cell: a = 5.403 Å, b = 6.918 Å, c = 9.929 Å, α = 106.58 °, β = 93.06 °, γ = 111.36 °
Ag ×2 at 0.6650 0.9027 0.2016
Ag ×2 at 0.9258 0.2334 0.9768
P ×2 at 0.4976 0.3696 0.1628
P ×2 at 0.7241 0.8477 0.6346
Pb ×2 at 0.8603 0.3699 0.6295
O ×2 at 0.7685 0.0822 0.7259
O ×2 at 0.6761 0.8402 0.9556
O ×2 at 0.0338 0.2062 0.3377
O ×2 at 0.2089 0.5317 0.8535
O ×2 at 0.6302 0.4615 0.8112
O ×2 at 0.4808 0.6888 0.6913
O ×2 at 0.6206 0.7987 0.4800
Volume 163.0 Å³ per formula unit, formation energy -2095 kJ/mol

* * *

BiVO3 polymorphs (±3 kJ/mol)

a) R3m, 63.2 Å³ per formula unit, energy above the lowest 9.2 kJ/mol; a = 5.593 Å, c = 6.995 Å
   V (0.333, 0.667, 0.665): 6 O at 1.96–2.05 Å
   Bi (0.333, 0.667, 0.086): 9 O at 2.20–2.90 Å
   O (0.649, 0.824, 0.861): 2 V at 1.96–2.05 Å, 3 Bi at 2.20–2.90 Å

b) Pnma, 59.0 Å³ per formula unit, energy above the lowest 0.0 kJ/mol; a = 5.640 Å, b = 7.708 Å, c = 5.425 Å
   V (0.500, 0.500, 0.000): 6 O at 2.00–2.06 Å
   Bi (0.961, 0.750, 0.010): 8 O at 2.28–2.69 Å
   O (0.478, 0.250, 0.095): 2 V at 2.00 Å, 2 Bi at 2.28–2.54 Å
   O (0.203, 0.955, 0.190): 2 V at 2.00–2.06 Å, 3 Bi at 2.30–2.69 Å

* * *

MgMn2Bi2V2O10 polymorphs (±11 kJ/mol)

a) P1, 245.2 Å³ per formula unit, energy above the lowest 45.1 kJ/mol
   Mg: 5 O at 1.93–2.16 Å
   Mn: 6 O at 2.10–2.35 Å
   V: 4 O at 1.72–1.90 Å
   Bi: 5 to 6 O at 2.07–2.79 Å
   O: 0 to 1 V at 1.72–1.90 Å, 1 to 2 Mn at 2.10–2.35 Å, 0 to 2 Bi at 2.07–2.79 Å, 0 to 1 Mg at 1.93–2.16 Å
b) P1, 237.6 Å³ per formula unit, energy above the lowest 0.0 kJ/mol
   Mg: 5 O at 1.95–2.16 Å
   Mn: 6 O at 2.09–2.40 Å
   V: 4 O at 1.72–1.84 Å
   Bi: 5 O at 2.09–2.49 Å
   O: 0 to 1 V at 1.72–1.84 Å, 0 to 1 Mg at 1.95–2.16 Å, 1 to 2 Mn at 2.09–2.40 Å, 0 to 2 Bi at 2.09–2.49 Å
c) P-1, 237.8 Å³ per formula unit, energy above the lowest 142.8 kJ/mol
   Mg: 6 O at 2.00–2.17 Å
   Mn: 6 O at 2.08–2.32 Å
   V: 4 O at 1.71–1.92 Å
   Bi: 5 O at 2.08–2.53 Å
   O: 0 to 1 V at 1.71–1.92 Å, 1 to 2 Mn at 2.08–2.32 Å, 0 to 2 Bi at 2.08–2.53 Å, 0 to 1 Mg at 2.00–2.17 Å

* * *

Bi4V2O11 polymorphs (±7 meV/atom)

a) P1, 276.9 Å³ per formula unit, relative energy 92 meV/atom; a = 4.942 Å, b = 7.593 Å, c = 7.643 Å, α = 80.1 °, β = 78.6 °, γ = 89.6 °
   V: 4 O at 1.64–1.76 Å
   Bi: 5 to 7 O at 2.06–2.92 Å
   O: 0 to 1 V at 1.64–1.76 Å, 1 to 3 Bi at 2.06–2.92 Å
b) Cc, 236.2 Å³ per formula unit, relative energy 15 meV/atom; a = 5.613 Å, b = 15.126 Å, c = 11.132 Å, β = 91.7 °
   V: 5 O at 1.64–2.54 Å
   Bi: 6 to 7 O at 2.18–2.88 Å
   O: 0 to 2 V at 1.64–2.54 Å, 0 to 4 Bi at 2.18–2.88 Å
c) P1, 242.9 Å³ per formula unit, relative energy 404 meV/atom; a = 7.333 Å, b = 8.989 Å, c = 11.380 Å, α = 98.0 °, β = 91.3 °, γ = 100.8 °
   V: 5 to 6 O at 1.63–2.20 Å, 0 to 1 V at 2.86 Å
   Bi: 2 to 8 O at 2.01–2.91 Å
   O: 0 to 3 V at 1.63–2.20 Å, 1 to 4 Bi at 2.01–2.91 Å, 0 to 1 O at 1.46–1.50 Å
d) P1, 233.7 Å³ per formula unit, relative energy 0 meV/atom; a = 5.587 Å, b = 8.086 Å, c = 16.515 Å, α = 89.5 °, β = 89.7 °, γ = 70.0 °
   V: 4 to 6 O at 1.62–2.37 Å
   Bi: 6 to 8 O at 2.14–2.92 Å
   O: 0 to 2 V at 1.62–2.37 Å, 0 to 4 Bi at 2.14–2.92 Å
e) P2_1, 238.4 Å³ per formula unit, relative energy 4 meV/atom; a = 5.625 Å, b = 10.953 Å, c = 8.181 Å, β = 108.9 °
   V: 4 to 5 O at 1.62–2.04 Å
   Bi: 5 to 7 O at 2.13–2.85 Å
   O: 0 to 2 V at 1.62–2.04 Å, 0 to 4 Bi at 2.13–2.85 Å
f) Cm, 236.1 Å³ per formula unit, relative energy 15 meV/atom; a = 5.612 Å, b = 15.128 Å, c = 5.564 Å, β = 91.7 °
   V: 5 O at 1.64–2.54 Å
   Bi: 6 to 7 O at 2.18–2.87 Å
   O: 0 to 4 Bi at 2.18–2.87 Å, 0 to 2 V at 1.64–2.54 Å